# Crystal structures (calculated, ±3 kJ/mol per atom)

### Mg14BiSnO16
Space group Pm (No. 6), 32 atoms in the conventional cell
Cell: a = 9.345 Å, b = 4.106 Å, c = 9.745 Å, β = 90.38 °
Mg ×1 at 0.0071 0.0000 0.5219; neighbours 6 O at 2.06–2.27 Å
Mg ×1 at 0.4530 0.0000 0.0169; neighbours 6 O at 2.05–2.24 Å
Mg ×1 at 0.9805 0.5000 0.3098; neighbours 5 O at 2.02–2.25 Å
Mg ×1 at 0.1065 0.5000 0.7112; neighbours 5 O at 1.92–2.06 Å
Mg ×1 at 0.4385 0.5000 0.2265; neighbours 5 O at 1.98–2.11 Å
Mg ×1 at 0.4662 0.5000 0.8024; neighbours 5 O at 1.97–2.12 Å
Mg ×1 at 0.6912 0.5000 0.0122; neighbours 5 O at 1.99–2.30 Å
Mg ×1 at 0.7997 0.5000 0.6293; neighbours 4 O at 1.99–2.06 Å
Mg ×1 at 0.2264 0.5000 0.0454; neighbours 5 O at 1.91–2.07 Å
Mg ×1 at 0.2816 0.5000 0.4661; neighbours 5 O at 1.98–2.12 Å
Mg ×1 at 0.8176 0.0000 0.1722; neighbours 4 O at 2.04–2.06 Å
Mg ×1 at 0.6813 0.0000 0.8028; neighbours 5 O at 2.03–2.07 Å
Mg ×1 at 0.2073 0.0000 0.2647; neighbours 6 O at 2.04–2.22 Å
Mg ×1 at 0.3050 0.0000 0.6683; neighbours 5 O at 1.98–2.06 Å
Sn ×1 at 0.0198 0.0000 0.9303; neighbours 4 O at 2.12–2.14 Å
Bi ×1 at 0.5922 0.0000 0.4154; neighbours 4 O at 2.24–2.66 Å
O ×1 at 0.6727 0.0000 0.0151; neighbours 5 Mg at 2.04–2.07 Å
O ×1 at 0.7856 0.0000 0.6165; neighbours 4 Mg at 2.06–2.27 Å, 1 Bi at 2.66 Å
O ×1 at 0.2157 0.0000 0.0451; neighbours 4 Mg at 2.06–2.24 Å, 1 Sn at 2.14 Å
O ×1 at 0.2365 0.0000 0.4727; neighbours 5 Mg at 2.01–2.20 Å
O ×1 at 0.8082 0.5000 0.1837; neighbours 4 Mg at 1.99–2.06 Å
O ×1 at 0.6860 0.5000 0.8016; neighbours 5 Mg at 1.99–2.05 Å
O ×1 at 0.2149 0.5000 0.2573; neighbours 6 Mg at 2.06–2.25 Å
O ×1 at 0.3082 0.5000 0.6681; neighbours 5 Mg at 1.93–2.05 Å
O ×1 at 0.0813 0.5000 0.9065; neighbours 2 Mg at 1.91 Å, 2 Sn at 2.14 Å
O ×1 at 0.9901 0.5000 0.5306; neighbours 5 Mg at 2.03–2.15 Å
O ×1 at 0.4452 0.5000 0.0193; neighbours 6 Mg at 2.02–2.30 Å
O ×1 at 0.4958 0.5000 0.4224; neighbours 2 Mg at 1.98–2.05 Å, 2 Bi at 2.24 Å
O ×1 at 0.9862 0.0000 0.3067; neighbours 5 Mg at 2.04–2.11 Å
O ×1 at 0.0932 0.0000 0.7251; neighbours 4 Mg at 2.06–2.13 Å, 1 Sn at 2.12 Å
O ×1 at 0.4421 0.0000 0.2304; neighbours 4 Mg at 2.05–2.22 Å, 1 Bi at 2.28 Å
O ×1 at 0.4642 0.0000 0.8038; neighbours 5 Mg at 1.98–2.08 Å
Volume 373.9 Å³ per formula unit, formation energy -8200 kJ/mol

---

### MgBi2SnO6
Space group C2 (No. 5), 20 atoms in the conventional cell
Cell: a = 9.794 Å, b = 5.815 Å, c = 5.784 Å, β = 126.14 °
Mg ×2 at 0.0000 0.9836 0.0000; neighbours 6 O at 2.03–2.22 Å
Sn ×2 at 0.5000 0.9962 0.5000; neighbours 6 O at 2.02–2.12 Å
Bi ×4 at 0.2515 0.9136 0.7260; neighbours 5 O at 2.15–2.92 Å
O ×4 at 0.0476 0.2725 0.2885; neighbours 1 Sn at 2.02 Å, 2 Bi at 2.18–2.92 Å, 1 Mg at 2.22 Å
O ×4 at 0.9489 0.7700 0.6804; neighbours 1 Mg at 2.03 Å, 1 Sn at 2.12 Å, 1 Bi at 2.15 Å
O ×4 at 0.7505 0.5536 0.1757; neighbours 1 Sn at 2.05 Å, 1 Mg at 2.07 Å, 2 Bi at 2.17–2.73 Å
Volume 133.0 Å³ per formula unit, formation energy -1731 kJ/mol

---

### MgBiSnO5
Space group Pc (No. 7), 32 atoms in the conventional cell
Cell: a = 5.376 Å, b = 10.684 Å, c = 8.176 Å, β = 109.26 °
Mg ×2 at 0.6026 0.8553 0.1603; neighbours 5 O at 1.99–2.08 Å
Mg ×2 at 0.4000 0.6411 0.8313; neighbours 4 O at 1.89–1.98 Å
Sn ×2 at 0.2270 0.1716 0.9743; neighbours 6 O at 2.02–2.13 Å
Sn ×2 at 0.7418 0.3323 0.0261; neighbours 6 O at 2.00–2.13 Å
Bi ×2 at 0.0179 0.6058 0.1216; neighbours 5 O at 2.15–2.73 Å
Bi ×2 at 0.0450 0.8854 0.8872; neighbours 5 O at 2.00–2.13 Å
O ×2 at 0.9534 0.6873 0.3521; neighbours 2 Sn at 2.10 Å, 1 Bi at 2.20 Å
O ×2 at 0.4677 0.7752 0.3403; neighbours 1 Mg at 2.03 Å, 2 Sn at 2.03–2.08 Å
O ×2 at 0.0344 0.5802 0.7238; neighbours 1 Mg at 1.98 Å, 1 Sn at 2.07 Å, 1 Bi at 2.15 Å
O ×2 at 0.7962 0.1977 0.4886; neighbours 2 Bi at 2.00–2.48 Å, 1 Mg at 2.08 Å
O ×2 at 0.6463 0.4821 0.4703; neighbours 1 Mg at 1.95 Å, 1 Sn at 2.06 Å, 1 Bi at 2.18 Å
O ×2 at 0.4846 0.2859 0.1461; neighbours 1 Mg at 1.89 Å, 2 Sn at 2.00–2.02 Å
O ×2 at 0.3168 0.2462 0.4877; neighbours 2 Mg at 1.91–2.02 Å, 2 Bi at 2.00–2.73 Å
O ×2 at 0.9808 0.1740 0.1321; neighbours 1 Bi at 2.10 Å, 2 Sn at 2.13 Å
O ×2 at 0.3501 0.0029 0.5582; neighbours 1 Mg at 2.02 Å, 1 Sn at 2.02 Å, 1 Bi at 2.13 Å
O ×2 at 0.9358 0.9390 0.2995; neighbours 1 Mg at 1.99 Å, 1 Bi at 2.03 Å, 1 Sn at 2.10 Å
Volume 110.8 Å³ per formula unit, formation energy -1378 kJ/mol

---

### MgBiSnO4
Space group Cm (No. 8), 14 atoms in the conventional cell
Cell: a = 13.616 Å, b = 4.080 Å, c = 4.288 Å, β = 106.58 °
Mg ×2 at 0.6957 0.0000 0.1724; neighbours 5 O at 1.95–2.19 Å
Sn ×2 at 0.6925 0.5000 0.6691; neighbours 5 O at 2.00–2.15 Å
Bi ×2 at 0.9788 0.0000 0.9726; neighbours 4 O at 2.22–2.30 Å
O ×2 at 0.5389 0.5000 0.5302; neighbours 1 Sn at 2.00 Å, 2 Bi at 2.27–2.30 Å
O ×2 at 0.7292 0.0000 0.7018; neighbours 2 Sn at 2.10 Å, 2 Mg at 2.18 Å
O ×2 at 0.7088 0.5000 0.1839; neighbours 2 Mg at 2.05 Å, 2 Sn at 2.15 Å
O ×2 at 0.5462 0.0000 0.0356; neighbours 1 Mg at 1.95 Å, 2 Bi at 2.22 Å
Volume 114.1 Å³ per formula unit, formation energy -1067 kJ/mol

---

### MgBiSnO4
Space group Cm (No. 8), 14 atoms in the conventional cell
Cell: a = 10.274 Å, b = 4.079 Å, c = 5.864 Å, β = 120.08 °
Mg ×2 at 0.0241 0.5000 0.5997; neighbours 5 O at 1.97–2.11 Å
Sn ×2 at 0.2629 0.5000 0.2850; neighbours 5 O at 2.04–2.15 Å
Bi ×2 at 0.4275 0.5000 0.9338; neighbours 4 O at 2.17–2.27 Å
O ×2 at 0.4841 0.5000 0.6195; neighbours 2 Mg at 2.10 Å, 1 Sn at 2.13 Å, 1 Bi at 2.19 Å
O ×2 at 0.3071 0.0000 0.2691; neighbours 1 Mg at 2.10 Å, 2 Sn at 2.10 Å
O ×2 at 0.2089 0.5000 0.5758; neighbours 1 Mg at 1.97 Å, 1 Sn at 2.04 Å, 1 Bi at 2.17 Å
O ×2 at 0.0336 0.5000 0.9672; neighbours 1 Mg at 2.11 Å, 1 Sn at 2.15 Å, 2 Bi at 2.27 Å
Volume 106.3 Å³ per formula unit, formation energy -1161 kJ/mol

---

### SrMg14BiO16
Space group Pm (No. 6), 32 atoms in the conventional cell
Cell: a = 9.377 Å, b = 4.127 Å, c = 9.749 Å, β = 93.71 °
Sr ×1 at 0.9784 0.0000 0.0306; neighbours 6 O at 2.27–3.24 Å
Mg ×1 at 0.5363 0.0000 0.9700; neighbours 5 O at 1.99–2.09 Å
Mg ×1 at 0.0284 0.0000 0.4710; neighbours 6 O at 2.04–2.34 Å
Mg ×1 at 0.2878 0.5000 0.0346; neighbours 5 O at 2.00–2.23 Å
Mg ×1 at 0.7408 0.5000 0.9129; neighbours 5 O at 1.95–2.26 Å
Mg ×1 at 0.2457 0.5000 0.4254; neighbours 5 O at 2.02–2.19 Å
Mg ×1 at 0.8010 0.5000 0.5193; neighbours 5 O at 1.98–2.14 Å
Mg ×1 at 0.0422 0.5000 0.6997; neighbours 5 O at 2.00–2.12 Å
Mg ×1 at 0.4091 0.5000 0.7790; neighbours 5 O at 1.97–2.08 Å
Mg ×1 at 0.9172 0.5000 0.2635; neighbours 5 O at 1.93–2.29 Å
Mg ×1 at 0.5502 0.5000 0.1923; neighbours 5 O at 1.98–2.13 Å
Mg ×1 at 0.2169 0.0000 0.8297; neighbours 5 O at 1.95–2.07 Å
Mg ×1 at 0.8220 0.0000 0.7206; neighbours 5 O at 1.98–2.06 Å
Mg ×1 at 0.3358 0.0000 0.2373; neighbours 5 O at 2.04–2.11 Å
Mg ×1 at 0.7274 0.0000 0.3145; neighbours 5 O at 2.02–2.07 Å
Bi ×1 at 0.4973 0.0000 0.5504; neighbours 5 O at 2.27–2.76 Å
O ×1 at 0.0406 0.0000 0.7080; neighbours 5 Mg at 1.97–2.31 Å, 1 Sr at 3.24 Å
O ×1 at 0.4155 0.0000 0.7821; neighbours 4 Mg at 1.95–2.09 Å, 1 Bi at 2.43 Å
O ×1 at 0.9362 0.0000 0.2756; neighbours 4 Mg at 2.02–2.07 Å, 1 Sr at 2.45 Å
O ×1 at 0.5504 0.0000 0.1836; neighbours 5 Mg at 2.03–2.11 Å
O ×1 at 0.2082 0.5000 0.8393; neighbours 5 Mg at 2.00–2.07 Å
O ×1 at 0.8281 0.5000 0.7244; neighbours 5 Mg at 2.00–2.06 Å
O ×1 at 0.3391 0.5000 0.2374; neighbours 5 Mg at 2.00–2.08 Å
O ×1 at 0.7174 0.5000 0.3276; neighbours 5 Mg at 1.98–2.07 Å
O ×1 at 0.8859 0.5000 0.0654; neighbours 2 Mg at 1.93 Å, 2 Sr at 2.27 Å
O ×1 at 0.5127 0.5000 0.9746; neighbours 6 Mg at 2.08–2.26 Å
O ×1 at 0.0234 0.5000 0.4818; neighbours 6 Mg at 2.07–2.29 Å
O ×1 at 0.4028 0.5000 0.5767; neighbours 2 Mg at 1.97–2.02 Å, 2 Bi at 2.27 Å
O ×1 at 0.2495 0.0000 0.0395; neighbours 4 Mg at 2.04–2.10 Å, 1 Sr at 2.54 Å
O ×1 at 0.7295 0.0000 0.8972; neighbours 4 Mg at 1.98–2.07 Å, 1 Sr at 2.60 Å
O ×1 at 0.2370 0.0000 0.4176; neighbours 4 Mg at 2.04–2.07 Å, 1 Bi at 2.69 Å
O ×1 at 0.7873 0.0000 0.5182; neighbours 5 Mg at 1.98–2.34 Å, 1 Bi at 2.76 Å
Volume 376.5 Å³ per formula unit, formation energy -8525 kJ/mol